Polymorphs of K4MgMo2O8 (calculated, ±2 kcal/mol)

1) P1, 270.6 Å³ per formula unit, relative energy 22.8 kcal/mol
   K: 5 to 8 O at 2.50–3.51 Å
   Mg: 4 O at 1.96–1.99 Å
   Mo: 4 O at 1.78–1.91 Å
   O: 1 Mo at 1.78–1.91 Å, 0 to 1 Mg at 1.96–1.99 Å, 2 to 4 K at 2.50–3.51 Å
2) P1, 233.6 Å³ per formula unit, relative energy 0.0 kcal/mol
   K: 6 to 9 O at 2.52–3.53 Å
   Mg: 5 O at 2.00–2.18 Å
   Mo: 5 O at 1.74–2.17 Å, 1 Mo at 2.75 Å
   O: 1 to 2 Mo at 1.74–2.17 Å, 0 to 1 Mg at 2.00–2.18 Å, 3 to 5 K at 2.52–3.53 Å